Relaxed crystal structures (computed, from a machine-learned potential, ±0.7 kcal/mol per atom)

### CuSmTeS
Space group Pbca (No. 61), 32 atoms in the conventional cell
Cell: a = 7.487 Å, b = 12.568 Å, c = 7.507 Å
Sm ×8 at 0.7566 0.5685 0.4766; neighbours 4 S at 2.81–2.86 Å, 4 Te at 3.18–3.89 Å
Cu ×8 at 0.9337 0.7113 0.8264; neighbours 1 S at 2.30 Å, 3 Te at 2.57–2.62 Å
Te ×8 at 0.7734 0.1908 0.1055; neighbours 3 Cu at 2.57–2.62 Å, 4 Sm at 3.18–3.89 Å
S ×8 at 0.0011 0.4625 0.2428; neighbours 1 Cu at 2.30 Å, 4 Sm at 2.81–2.86 Å
Volume 88.3 Å³ per formula unit, formation energy -133 kcal/mol

---

### CuYbSm2S5
Space group Pnma (No. 62), 36 atoms in the conventional cell
Cell: a = 11.531 Å, b = 3.839 Å, c = 16.562 Å
Yb ×4 at 0.8034 0.7500 0.8662; neighbours 6 S at 2.62–2.73 Å
Sm ×4 at 0.8703 0.7500 0.1011; neighbours 8 S at 2.83–3.04 Å
Sm ×4 at 0.9649 0.2500 0.6791; neighbours 8 S at 2.85–3.30 Å
Cu ×4 at 0.5859 0.2500 0.9950; neighbours 4 S at 2.27–2.48 Å
S ×4 at 0.7411 0.2500 0.7677; neighbours 2 Yb at 2.62 Å, 3 Sm at 2.97–3.30 Å
S ×4 at 0.8094 0.7500 0.6112; neighbours 1 Cu at 2.27 Å, 4 Sm at 2.83–2.86 Å
S ×4 at 0.8884 0.2500 0.9674; neighbours 2 Yb at 2.73 Å, 3 Sm at 2.94–3.00 Å
S ×4 at 0.5876 0.7500 0.9169; neighbours 3 Cu at 2.31–2.48 Å, 1 Yb at 2.63 Å, 2 Sm at 2.87 Å
S ×4 at 0.0124 0.7500 0.8015; neighbours 1 Yb at 2.64 Å, 4 Sm at 2.85 Å
Volume 183.3 Å³ per formula unit, formation energy -412 kcal/mol

---

### Cu2SnS3
Space group Fdd2 (No. 43), 96 atoms in the conventional cell
Cell: a = 7.653 Å, b = 22.980 Å, c = 10.833 Å
Cu ×16 at 0.9897 0.3323 0.5800; neighbours 4 S at 2.29–2.37 Å
Cu ×8 at 0.5000 0.5000 0.5896; neighbours 4 S at 2.29–2.35 Å
Cu ×8 at 0.5000 0.5000 0.0817; neighbours 4 S at 2.29 Å
Sn ×16 at 0.4841 0.6704 0.5837; neighbours 4 S at 2.37–2.48 Å
S ×16 at 0.5074 0.5809 0.4563; neighbours 2 Cu at 2.35–2.37 Å, 2 Sn at 2.48 Å
S ×16 at 0.9968 0.7473 0.4527; neighbours 3 Cu at 2.29 Å, 1 Sn at 2.37 Å
S ×16 at 0.0111 0.4162 0.4667; neighbours 3 Cu at 2.29 Å, 1 Sn at 2.37 Å
Volume 119.1 Å³ per formula unit, formation energy -64 kcal/mol

---

### Cu2SnS3
Space group Cc (No. 9), 24 atoms in the conventional cell
Cell: a = 6.621 Å, b = 11.485 Å, c = 6.643 Å, β = 109.49 °
Cu ×4 at 0.9753 0.4174 0.9865; neighbours 4 S at 2.29–2.36 Å
Cu ×4 at 0.9880 0.2510 0.4864; neighbours 4 S at 2.29–2.35 Å
Sn ×4 at 0.5008 0.4078 0.5048; neighbours 4 S at 2.37–2.48 Å
S ×4 at 0.8528 0.0867 0.6100; neighbours 2 Cu at 2.35 Å, 2 Sn at 2.48 Å
S ×4 at 0.8555 0.2573 0.1210; neighbours 3 Cu at 2.29 Å, 1 Sn at 2.37 Å
S ×4 at 0.3803 0.0849 0.1203; neighbours 3 Cu at 2.29 Å, 1 Sn at 2.37 Å
Volume 119.0 Å³ per formula unit, formation energy -65 kcal/mol

---

### CuSn4S8
Space group F-43m (No. 216), 52 atoms in the conventional cell
Cell: a = 10.382 Å
Cu ×4 at 0.2500 0.7500 0.2500; neighbours 4 S at 2.30 Å
Sn ×16 at 0.3717 0.3717 0.3717; neighbours 6 S at 2.56–2.60 Å
S ×16 at 0.3781 0.6219 0.3781; neighbours 1 Cu at 2.30 Å, 3 Sn at 2.60 Å
S ×16 at 0.1252 0.1252 0.1252; neighbours 3 Sn at 2.56 Å
Volume 279.7 Å³ per formula unit, formation energy -143 kcal/mol

---

### Cu4Sn15S32
Space group P1 (No. 1), 102 atoms in the conventional cell
Cell: a = 7.301 Å, b = 7.314 Å, c = 47.957 Å, α = 85.65 °, β = 85.96 °, γ = 60.11 °
Cu: neighbours 3 to 4 S at 2.21–2.39 Å
Sn: neighbours 6 S at 2.38–2.93 Å
S: neighbours 0 to 1 Cu at 2.21–2.39 Å, 2 to 3 Sn at 2.38–2.93 Å, 0 to 1 S at 2.13 Å
Volume 1106.0 Å³ per formula unit, formation energy -522 kcal/mol

---

### Cu4Sn7S16
Space group Cm (No. 8), 162 atoms in the conventional cell
Cell: a = 24.233 Å, b = 7.340 Å, c = 20.729 Å, β = 115.07 °
Cu: neighbours 3 to 6 S at 2.22–2.95 Å
Sn: neighbours 6 S at 2.50–2.60 Å
S: neighbours 0 to 2 Cu at 2.22–2.95 Å, 2 to 3 Sn at 2.50–2.60 Å
Volume 556.6 Å³ per formula unit, formation energy -307 kcal/mol

---

### CuTb3SnS7
Space group P6_3 (No. 173), 24 atoms in the conventional cell
Cell: a = 9.719 Å, c = 6.112 Å
Tb ×6 at 0.1489 0.7891 0.7723; neighbours 8 S at 2.72–3.56 Å
Cu ×2 at 0.0000 0.0000 0.1640; neighbours 3 S at 2.24 Å
Sn ×2 at 0.3333 0.6667 0.3402; neighbours 4 S at 2.36–2.39 Å
S ×6 at 0.0819 0.5193 0.5171; neighbours 1 Sn at 2.39 Å, 3 Tb at 2.83–3.09 Å
S ×6 at 0.2635 0.1136 0.7047; neighbours 1 Cu at 2.24 Å, 4 Tb at 2.72–3.56 Å
S ×2 at 0.3333 0.6667 0.9547; neighbours 1 Sn at 2.36 Å, 3 Tb at 2.83 Å
Volume 250.0 Å³ per formula unit, formation energy -468 kcal/mol